## Relaxed crystal structures (calculated, from a machine-learned potential, ±1.2 kcal/mol per atom)

Dy2ReB6
Space group Pbam (No. 55), 36 atoms in the conventional cell
Cell: a = 9.150 Å, b = 11.496 Å, c = 3.652 Å
Dy ×4 at 0.3231 0.4137 0.0000; neighbours 14 B at 2.73–2.81 Å, 3 Re at 3.07–3.18 Å, 6 Dy at 3.45–3.80 Å
Dy ×4 at 0.9428 0.3708 0.0000; neighbours 12 B at 2.59–2.61 Å, 2 Re at 2.84 Å, 6 Dy at 3.15–3.65 Å
Re ×4 at 0.6383 0.3208 0.0000; neighbours 10 B at 2.35–2.40 Å, 5 Dy at 2.84–3.18 Å, 2 Re at 3.65 Å
B ×4 at 0.5532 0.4332 0.5000; neighbours 3 B at 1.79–1.82 Å, 2 Re at 2.37 Å, 4 Dy at 2.78–2.80 Å
B ×4 at 0.7488 0.4189 0.5000; neighbours 3 B at 1.80–1.86 Å, 2 Re at 2.37 Å, 4 Dy at 2.61–2.73 Å
B ×4 at 0.7917 0.2653 0.5000; neighbours 3 B at 1.73–1.85 Å, 2 Re at 2.39 Å, 4 Dy at 2.59–2.77 Å
B ×4 at 0.6307 0.1857 0.5000; neighbours 3 B at 1.73–1.83 Å, 2 Re at 2.40 Å, 4 Dy at 2.59–2.78 Å
B ×4 at 0.9820 0.2119 0.5000; neighbours 3 B at 1.79–1.85 Å, 2 Re at 2.35 Å, 4 Dy at 2.61–2.74 Å
B ×4 at 0.6013 0.0283 0.5000; neighbours 3 B at 1.83–1.96 Å, 6 Dy at 2.60–2.81 Å
Volume 96.1 Å³ per formula unit, formation energy -141 kcal/mol

DyRh4B4
Space group P4_2/nmc (No. 137), 18 atoms in the conventional cell, origin choice 2
Cell: a = 5.290 Å, c = 7.384 Å
Dy ×2 at 0.2500 0.7500 0.7500; neighbours 12 Rh at 2.93–3.15 Å, 12 B at 3.00–3.12 Å
B ×8 at 0.0798 0.2500 0.8991; neighbours 1 B at 1.80 Å, 5 Rh at 2.19–2.22 Å, 3 Dy at 3.00–3.12 Å
Rh ×8 at 0.5011 0.2500 0.6045; neighbours 5 B at 2.19–2.22 Å, 6 Rh at 2.63–3.06 Å, 3 Dy at 2.93–3.15 Å
Volume 103.3 Å³ per formula unit, formation energy -120 kcal/mol
Same arrangement of atoms: TmIr4B4, GdCo4B4, TbRh4B4, ErRh4B4

Dy2Rh9B6
Space group P6/mmm (No. 191), 17 atoms in the conventional cell
Cell: a = 5.542 Å, c = 8.492 Å
Dy ×2 at 0.0000 0.0000 0.7056; neighbours 12 Rh at 2.98–3.27 Å, 6 B at 3.22 Å, 1 Dy at 3.49 Å
B ×2 at 0.3333 0.6667 0.0000; neighbours 6 Rh at 2.12 Å
B ×4 at 0.3333 0.6667 0.6675; neighbours 6 Rh at 2.14 Å, 3 Dy at 3.22 Å
Rh ×6 at 0.5000 0.0000 0.8359; neighbours 4 B at 2.12–2.15 Å, 6 Rh at 2.77–2.85 Å, 2 Dy at 2.98 Å
Rh ×3 at 0.5000 0.0000 0.5000; neighbours 4 B at 2.14 Å, 6 Rh at 2.77–2.85 Å, 4 Dy at 3.27 Å
Volume 225.8 Å³ per formula unit, formation energy -240 kcal/mol
Same arrangement of atoms: Ho2Rh9B6, Er2Rh9B6, Y2Rh9B6, Tm2Rh9B6

DyRh7B4
Space group Pmm2 (No. 25), 12 atoms in the conventional cell
Cell: a = 2.895 Å, b = 9.432 Å, c = 5.460 Å
Dy ×1 at 0.5000 0.0000 0.9998; neighbours 2 Dy at 2.90 Å, 12 Rh at 3.08–3.15 Å, 6 B at 3.13–3.15 Å
B ×2 at 0.5000 0.3321 0.0008; neighbours 6 Rh at 2.13 Å, 1 Dy at 3.13 Å
B ×2 at 0.5000 0.8336 0.4998; neighbours 6 Rh at 2.14 Å, 2 Dy at 3.15 Å
Rh ×1 at 0.0000 0.0000 0.4980; neighbours 4 B at 2.14 Å, 6 Rh at 2.75–2.90 Å, 4 Dy at 3.08–3.10 Å
Rh ×1 at 0.0000 0.5000 0.9941; neighbours 4 B at 2.15 Å, 10 Rh at 2.69–3.13 Å
Rh ×2 at 0.0000 0.2540 0.7464; neighbours 4 B at 2.14 Å, 8 Rh at 2.68–3.04 Å, 2 Dy at 3.12 Å
Rh ×2 at 0.0000 0.7433 0.2559; neighbours 4 B at 2.13 Å, 8 Rh at 2.68–3.03 Å, 2 Dy at 3.15 Å
Rh ×1 at 0.5000 0.5000 0.5025; neighbours 14 Rh at 2.90–3.13 Å
Volume 149.1 Å³ per formula unit, formation energy -92 kcal/mol

DyRuB2
Space group Pnma (No. 62), 16 atoms in the conventional cell
Cell: a = 5.871 Å, b = 5.282 Å, c = 6.319 Å
Dy ×4 at 0.0108 0.2500 0.3373; neighbours 8 B at 2.61–2.95 Å, 7 Ru at 2.92–3.45 Å, 4 Dy at 3.14–3.35 Å
B ×8 at 0.3692 0.0836 0.5378; neighbours 2 B at 1.76–1.84 Å, 3 Ru at 2.24–2.27 Å, 4 Dy at 2.61–2.95 Å
Ru ×4 at 0.1831 0.2500 0.8160; neighbours 6 B at 2.24–2.27 Å, 7 Dy at 2.92–3.45 Å, 2 Ru at 3.05 Å
Volume 49.0 Å³ per formula unit, formation energy -57 kcal/mol

DyRu3B2
Space group P6/mmm (No. 191), 6 atoms in the conventional cell
Cell: a = 5.461 Å, c = 3.010 Å
Dy ×1 at 0.0000 0.0000 0.0000; neighbours 2 Dy at 3.01 Å, 12 Ru at 3.12 Å, 6 B at 3.15 Å
B ×2 at 0.3333 0.6667 0.0000; neighbours 6 Ru at 2.18 Å, 3 Dy at 3.15 Å
Ru ×3 at 0.5000 0.0000 0.5000; neighbours 4 B at 2.18 Å, 6 Ru at 2.73–3.01 Å, 4 Dy at 3.12 Å
Volume 77.7 Å³ per formula unit, formation energy -61 kcal/mol
Same arrangement of atoms: PrRu3B2, PrRh3B2, PuOs3B2, UOs3B2

Dy9B5S21
Space group R3 (No. 146), 210 atoms in the conventional cell
Cell: a = 16.488 Å, c = 17.179 Å
Dy ×9 at 0.5083 0.6311 0.3850; neighbours 8 S at 2.66–3.13 Å
Dy ×9 at 0.5144 0.6401 0.0730; neighbours 8 S at 2.69–3.69 Å
Dy ×9 at 0.1570 0.9608 0.0558; neighbours 8 S at 2.67–3.21 Å
Dy ×9 at 0.4927 0.3721 0.2381; neighbours 8 S at 2.70–3.66 Å
Dy ×9 at 0.1717 0.6986 0.2240; neighbours 8 S at 2.67–3.22 Å
Dy ×9 at 0.1571 0.6999 0.8846; neighbours 8 S at 2.68–3.14 Å
B ×9 at 0.6591 0.0002 0.0864; neighbours 4 S at 1.92–1.96 Å
B ×9 at 0.3265 0.0047 0.2531; neighbours 4 S at 1.92–1.95 Å
B ×3 at 0.3333 0.6667 0.8658; neighbours 3 S at 1.83 Å
B ×3 at 0.3333 0.6667 0.5471; neighbours 3 S at 1.83 Å
B ×3 at 0.3333 0.6667 0.3665; neighbours 3 S at 1.83 Å
B ×3 at 0.3333 0.6667 0.0475; neighbours 3 S at 1.83 Å
S ×9 at 0.6630 0.9890 0.3078; neighbours 1 B at 1.92 Å, 3 Dy at 2.78–2.86 Å
S ×9 at 0.3244 0.0059 0.1411; neighbours 1 B at 1.92 Å, 3 Dy at 2.77–2.88 Å
S ×9 at 0.6442 0.7710 0.9645; neighbours 1 B at 1.94 Å, 3 Dy at 2.77–2.84 Å
S ×9 at 0.9715 0.4176 0.2949; neighbours 1 B at 1.95 Å, 3 Dy at 2.66–2.78 Å
S ×9 at 0.6585 0.7709 0.2975; neighbours 1 B at 1.95 Å, 3 Dy at 2.69–3.04 Å
S ×9 at 0.6770 0.8991 0.1278; neighbours 1 B at 1.96 Å, 3 Dy at 2.71–2.95 Å
S ×9 at 0.3645 0.2455 0.1306; neighbours 1 B at 1.95 Å, 3 Dy at 2.68–2.89 Å
S ×9 at 0.0191 0.5627 0.1319; neighbours 1 B at 1.93 Å, 3 Dy at 2.71–2.87 Å
S ×9 at 0.4330 0.6473 0.8742; neighbours 1 B at 1.83 Å, 4 Dy at 2.79–3.69 Å
S ×9 at 0.4314 0.6444 0.5480; neighbours 1 B at 1.83 Å, 4 Dy at 2.83–3.21 Å
S ×9 at 0.4554 0.6433 0.2192; neighbours 4 Dy at 2.67–3.01 Å
S ×9 at 0.8803 0.0288 0.0511; neighbours 4 Dy at 2.67–3.02 Å
S ×9 at 0.2343 0.6869 0.3752; neighbours 1 B at 1.83 Å, 4 Dy at 2.80–3.66 Å
S ×9 at 0.2313 0.6827 0.0484; neighbours 1 B at 1.83 Å, 4 Dy at 2.82–3.22 Å
Volume 674.1 Å³ per formula unit, formation energy -1394 kcal/mol
Same arrangement of atoms: Ho9B5S21

Dy5BSi3
Space group P6_3/mcm (No. 193), 18 atoms in the conventional cell
Cell: a = 8.469 Å, c = 6.270 Å
Dy ×6 at 0.7587 0.0000 0.7500; neighbours 2 B at 2.58 Å, 5 Si at 2.95–3.41 Å, 10 Dy at 3.54–3.74 Å
Dy ×4 at 0.3333 0.6667 0.5000; neighbours 6 Si at 3.03 Å, 8 Dy at 3.14–3.64 Å
Si ×6 at 0.0000 0.6004 0.2500; neighbours 9 Dy at 2.95–3.41 Å
B ×2 at 0.0000 0.0000 0.0000; neighbours 6 Dy at 2.58 Å
Volume 194.7 Å³ per formula unit, formation energy -128 kcal/mol
Same arrangement of atoms: Y5Ge3C, Tb5Ge3C, Dy5NiPb3, Al3Hf5N

## Relaxed crystal structure

### Dy5B8Si2
Space group P4/mbm (No. 127), 30 atoms in the conventional cell
Cell: a = 7.182 Å, c = 8.040 Å
Dy ×8 at 0.1817 0.6817 0.2258
Dy ×2 at 0.5000 0.5000 0.5000
Si ×4 at 0.6158 0.1158 0.5000
B ×8 at 0.6725 0.5385 0.0000
B ×4 at 0.5896 0.0896 0.0000
B ×4 at 0.5000 0.5000 0.1636
Volume 207.3 Å³ per formula unit, formation energy -253 kcal/mol